# Relaxed crystal structure (computed, machine-learned potential, ±3 kJ/mol per atom)

### LiCrTiV2O10
Space group P-4m2 (No. 115), 15 atoms in the conventional cell
Cell: a = 6.458 Å, c = 5.078 Å
Li ×1; neighbours 4 O at 1.98 Å
Ti ×1; neighbours 4 O at 1.82 Å
V ×2; neighbours 5 O at 1.59–1.97 Å
Cr ×1; neighbours 4 O at 1.69 Å
O ×4; neighbours 1 Cr at 1.69 Å, 1 V at 1.97 Å, 1 Li at 1.98 Å
O ×2; neighbours 1 V at 1.59 Å
O ×4; neighbours 1 V at 1.80 Å, 1 Ti at 1.82 Å
Volume 211.8 Å³ per formula unit, formation energy -3285 kJ/mol